## Isostructural Cs2RAlCl6, R = Cu, Ag and Au, Fm-3m (No. 225) (computed, ±0.03 eV per atom)

- Cs2CuAlCl6: a 9.902 Å, volume per formula unit 242.7 Å³, R–Cl distance 2.61 Å, energy of formation -18.42 eV per formula unit
- Cs2AgAlCl6: a 10.120 Å, volume per formula unit 259.1 Å³, R–Cl distance 2.73 Å, energy of formation -18.65 eV per formula unit
- Cs2AuAlCl6: a 10.124 Å, volume per formula unit 259.4 Å³, R–Cl distance 2.73 Å, energy of formation -16.78 eV per formula unit

* * *

## Solid-state reactions, energies at 0 K

2 CsCl + BaI2 → 2 CsI + BaCl2   -0.66 ± 0.05 eV
2 YBr3 + La2Se3 → Y2Se3 + 2 LaBr3   -0.52 ± 0.4 eV
3 ZnF2 + La2O3 → 3 ZnO + 2 LaF3   -4.11 ± 0.2 eV
Rb2Se + CaI2 → 2 RbI + CaSe   -2.22 ± 0.18 eV

* * *

2 CsCl + LiCl -> Cs2LiCl3   0.00 ± 0.04 eV
MnO2 + SO2 -> MnSO4   -2.34 ± 0.14 eV
SnF4 + CdF2 -> CdSnF6   -0.66 ± 0.06 eV
Na2S + Sc2S3 -> 2 NaScS2   -1.41 ± 0.18 eV
SnS2 + Tb2S3 -> Tb2SnS5   -0.07 ± 0.18 eV
2 CeO2 + WO2 -> Ce2WO6   -0.35 ± 0.15 eV
6 TiO2 + K2O -> K2Ti6O13   -3.84 ± 0.3 eV
Sm2O3 + 5 SeO2 -> Sm2Se5O13   -3.71 ± 0.6 eV
5 CeO2 + Sm2O3 -> Ce5Sm2O13   0.66 ± 0.3 eV
Al2O3 + 2 Y2O3 -> Y4Al2O9   -0.14 ± 0.2 eV

* * *

## Relaxed crystal structure (±0.03 eV/atom)

### Cs3ClO
Space group Pnma (No. 62), 20 atoms in the conventional cell
Cell: a = 9.330 Å, b = 4.387 Å, c = 16.096 Å
Cs ×4 at 0.7102 0.2500 0.2881; neighbours 1 O at 2.66 Å, 4 Cl at 3.51–3.53 Å
Cs ×4 at 0.0301 0.7500 0.3992; neighbours 3 O at 2.91 Å, 2 Cl at 3.81–3.83 Å
Cs ×4 at 0.8290 0.2500 0.0006; neighbours 2 O at 2.87 Å, 3 Cl at 3.61 Å
Cl ×4 at 0.5772 0.2500 0.6711; neighbours 9 Cs at 3.51–3.83 Å
O ×4 at 0.1644 0.7500 0.5632; neighbours 6 Cs at 2.66–2.92 Å
Volume 164.7 Å³ per formula unit, formation energy -1.650 eV/atom

* * *

## Relaxed crystal structures (±0.03 eV per atom)

Cs2PbCl6
Space group Fm-3m (No. 225), 36 atoms in the conventional cell
Cell: a = 10.286 Å
Cs ×8; neighbours 12 Cl at 3.64 Å
Pb ×4; neighbours 6 Cl at 2.51 Å
Cl ×24; neighbours 1 Pb at 2.51 Å, 4 Cs at 3.64 Å
Volume 272.1 Å³ per formula unit, formation energy -14.16 eV per formula unit

---

Cs2PbTa6Cl18
Space group R-3 (No. 148), 81 atoms in the conventional cell
Cell: a = 9.412 Å, c = 25.986 Å
Cs ×6; neighbours 12 Cl at 3.44–3.64 Å
Ta ×18; neighbours 5 Cl at 2.45–2.59 Å, 4 Ta at 2.88 Å
Pb ×3; neighbours 6 Cl at 2.88 Å
Cl ×18; neighbours 2 Ta at 2.45 Å, 1 Cs at 3.58 Å
Cl ×18; neighbours 1 Ta at 2.59 Å, 1 Pb at 2.88 Å, 1 Cs at 3.44 Å
Cl ×18; neighbours 2 Ta at 2.46 Å, 2 Cs at 3.60–3.64 Å
Volume 664.6 Å³ per formula unit, formation energy -43.72 eV per formula unit

---

CsPd2Cl5
Space group Pnma (No. 62), 32 atoms in the conventional cell
Cell: a = 15.578 Å, b = 10.501 Å, c = 5.190 Å
Cs ×4; neighbours 11 Cl at 3.47–4.01 Å
Pd ×8; neighbours 4 Cl at 2.26–2.33 Å
Cl ×8; neighbours 2 Pd at 2.31–2.33 Å, 2 Cs at 3.67–4.01 Å
Cl ×8; neighbours 1 Pd at 2.26 Å, 3 Cs at 3.47–3.50 Å
Cl ×4; neighbours 2 Pd at 2.30 Å, 1 Cs at 3.73 Å
Volume 212.3 Å³ per formula unit, formation energy -8.60 eV per formula unit

* * *

## Relaxed crystal structure (±3 kJ/mol per atom)

### CsLiCl2
Space group P4/nmm (No. 129), 8 atoms in the conventional cell, origin choice 2
Cell: a = 4.841 Å, c = 9.335 Å
Cs ×2 at 0.2500 0.2500 0.3025; neighbours 9 Cl at 3.43–3.72 Å
Li ×2 at 0.7500 0.7500 0.0809; neighbours 5 Cl at 2.33–2.54 Å
Cl ×2 at 0.2500 0.2500 0.6698; neighbours 1 Li at 2.33 Å, 5 Cs at 3.43 Å
Cl ×2 at 0.2500 0.7500 0.0000; neighbours 4 Li at 2.54 Å, 4 Cs at 3.72 Å
Volume 109.4 Å³ per formula unit, formation energy −857 kJ/mol
Same arrangement of atoms: CsAgBr2, CsAgCl2, CsLiBr2, BaCrS2